# Relaxed crystal structures (computed, machine-learned potential, ±0.7 kcal/mol per atom)

MgMo2W2Te4Se2S2
Space group P1 (No. 1), 13 atoms in the conventional cell
Cell: a = 3.367 Å, b = 3.367 Å, c = 39.871 Å, α = 87.68 °, β = 87.62 °, γ = 60.00 °
Mg ×1 at 0.6197 0.9100 0.6310; neighbours 1 S at 2.63 Å, 1 Se at 2.90 Å
Te ×1 at 0.0704 0.3499 0.3000; neighbours 3 W at 2.69 Å
Te ×1 at 0.1849 0.4792 0.9445; neighbours 3 Mo at 2.69 Å
Te ×1 at 0.2161 0.5082 0.8512; neighbours 3 Mo at 2.69 Å
Te ×1 at 0.0390 0.3208 0.3936; neighbours 3 W at 2.69 Å
Mo ×1 at 0.5339 0.8270 0.8979; neighbours 6 Te at 2.69 Å, 6 Mo at 3.37 Å
Mo ×1 at 0.2495 0.5441 0.7344; neighbours 6 S at 2.45 Å
W ×1 at 0.9953 0.2836 0.5171; neighbours 6 Se at 2.54 Å
W ×1 at 0.7213 0.0020 0.3468; neighbours 6 Te at 2.69 Å, 6 W at 3.37 Å
Se ×1 at 0.6481 0.9374 0.5583; neighbours 3 W at 2.55 Å, 1 Mg at 2.90 Å
Se ×1 at 0.6758 0.9631 0.4759; neighbours 3 W at 2.54 Å
S ×1 at 0.5953 0.8891 0.6971; neighbours 3 Mo at 2.45 Å, 1 Mg at 2.63 Å
S ×1 at 0.5703 0.8658 0.7717; neighbours 3 Mo at 2.45 Å
Volume 391.0 Å³ per formula unit, formation energy -118 kcal/mol

Li2AlVO4
Space group P1 (No. 1), 24 atoms in the conventional cell
Cell: a = 5.003 Å, b = 5.778 Å, c = 7.521 Å, α = 79.30 °, β = 71.60 °, γ = 89.80 °
Li ×1 at 0.9995 0.5040 0.9984; neighbours 6 O at 2.05–2.15 Å
Li ×1 at 0.9982 0.6640 0.3322; neighbours 6 O at 2.06–2.15 Å
Li ×1 at 0.0027 0.3454 0.6609; neighbours 6 O at 2.06–2.28 Å
Li ×1 at 0.9976 0.8238 0.6716; neighbours 6 O at 2.05–2.27 Å
Li ×1 at 0.0007 0.9819 0.0013; neighbours 6 O at 2.04–2.26 Å
Li ×1 at 0.9999 0.1797 0.3358; neighbours 6 O at 2.04–2.24 Å
Al ×1 at 0.5014 0.5839 0.6669; neighbours 6 O at 1.90–1.93 Å
Al ×1 at 0.4992 0.7424 0.9994; neighbours 6 O at 1.90–1.93 Å
Al ×1 at 0.5018 0.4240 0.3341; neighbours 6 O at 1.90–1.94 Å
V ×1 at 0.4988 0.0837 0.6652; neighbours 6 O at 1.98–2.05 Å, 2 V at 2.84–2.86 Å
V ×1 at 0.5007 0.2467 0.0013; neighbours 6 O at 1.98–2.03 Å, 2 V at 2.82–2.86 Å
V ×1 at 0.4985 0.9201 0.3314; neighbours 6 O at 1.98–2.03 Å, 2 V at 2.82–2.84 Å
O ×1 at 0.2718 0.9452 0.1566; neighbours 1 Al at 1.93 Å, 2 V at 1.98–2.03 Å, 3 Li at 2.04–2.24 Å
O ×1 at 0.7257 0.2139 0.1805; neighbours 1 Al at 1.94 Å, 2 V at 1.99 Å, 3 Li at 2.05–2.23 Å
O ×1 at 0.2842 0.4660 0.1633; neighbours 2 Al at 1.91 Å, 1 V at 2.00 Å, 3 Li at 2.09–2.15 Å
O ×1 at 0.7185 0.6958 0.1674; neighbours 2 Al at 1.90 Å, 1 V at 2.03 Å, 3 Li at 2.05–2.13 Å
O ×1 at 0.2730 0.1473 0.4893; neighbours 1 Al at 1.93 Å, 2 V at 1.98–2.03 Å, 3 Li at 2.04–2.27 Å
O ×1 at 0.7219 0.0249 0.8469; neighbours 1 Al at 1.93 Å, 2 V at 1.99–2.00 Å, 3 Li at 2.07–2.28 Å
O ×1 at 0.2842 0.6234 0.4963; neighbours 2 Al at 1.91 Å, 1 V at 2.00 Å, 3 Li at 2.07–2.15 Å
O ×1 at 0.7195 0.5472 0.8348; neighbours 2 Al at 1.90–1.92 Å, 1 V at 2.03 Å, 3 Li at 2.05–2.12 Å
O ×1 at 0.2782 0.3039 0.8229; neighbours 1 Al at 1.93 Å, 2 V at 1.98 Å, 3 Li at 2.10–2.26 Å
O ×1 at 0.7236 0.8650 0.5108; neighbours 1 Al at 1.93 Å, 2 V at 1.98–2.00 Å, 3 Li at 2.08–2.22 Å
O ×1 at 0.2804 0.7790 0.8301; neighbours 2 Al at 1.91 Å, 1 V at 2.04 Å, 3 Li at 2.06–2.11 Å
O ×1 at 0.7200 0.3888 0.5026; neighbours 2 Al at 1.90 Å, 1 V at 2.05 Å, 3 Li at 2.06–2.11 Å
Volume 67.5 Å³ per formula unit, formation energy -516 kcal/mol

CaCrO2
Space group P2_1/m (No. 11), 16 atoms in the conventional cell
Cell: a = 8.106 Å, b = 3.057 Å, c = 8.384 Å, β = 96.38 °
Ca ×2 at 0.4225 0.7500 0.3223; neighbours 6 O at 2.28–2.42 Å
Ca ×2 at 0.6848 0.7500 0.0386; neighbours 6 O at 2.27–2.39 Å
Cr ×2 at 0.2164 0.7500 0.6118; neighbours 5 O at 2.03–2.54 Å
Cr ×2 at 0.0489 0.2500 0.1992; neighbours 4 O at 2.03–2.08 Å
O ×2 at 0.6786 0.7500 0.5012; neighbours 2 Cr at 2.03 Å, 3 Ca at 2.34–2.42 Å
O ×2 at 0.1053 0.2500 0.7367; neighbours 4 Cr at 2.08–2.11 Å, 1 Ca at 2.39 Å
O ×2 at 0.4587 0.7500 0.8311; neighbours 5 Ca at 2.27–2.38 Å, 1 Cr at 2.54 Å
O ×2 at 0.1864 0.7500 0.1245; neighbours 2 Cr at 2.03 Å, 3 Ca at 2.37–2.39 Å
Volume 51.6 Å³ per formula unit, formation energy -229 kcal/mol